Crystal structure (calculated, machine-learned potential, ±0.03 eV/atom)

### Sm11Br24
Space group Pbcn (No. 60), 140 atoms in the conventional cell
Cell: a = 7.111 Å, b = 7.533 Å, c = 80.689 Å
Sm ×8 at 0.9731 0.6670 0.4750; neighbours 7 Br at 3.01–3.17 Å
Sm ×8 at 0.9758 0.2656 0.4292; neighbours 8 Br at 2.99–3.82 Å
Sm ×8 at 0.9853 0.6732 0.3853; neighbours 8 Br at 2.97–3.23 Å
Sm ×8 at 0.9679 0.6691 0.2977; neighbours 7 Br at 2.97–3.12 Å
Sm ×8 at 0.9828 0.2648 0.3429; neighbours 8 Br at 2.98–3.43 Å
Sm ×4 at 0.5000 0.7779 0.2500; neighbours 8 Br at 2.98–3.52 Å
Br ×8 at 0.7593 0.4054 0.4968; neighbours 3 Sm at 3.01–3.05 Å
Br ×8 at 0.1758 0.3426 0.4617; neighbours 3 Sm at 3.02–3.04 Å
Br ×8 at 0.6905 0.4716 0.4520; neighbours 4 Sm at 3.11–3.17 Å
Br ×8 at 0.1419 0.6223 0.4213; neighbours 3 Sm at 2.99–3.14 Å
Br ×8 at 0.6888 0.4692 0.4073; neighbours 4 Sm at 3.08–3.16 Å
Br ×8 at 0.1179 0.2999 0.3836; neighbours 4 Sm at 2.97–3.82 Å
Br ×8 at 0.7072 0.4453 0.2746; neighbours 4 Sm at 3.06–3.52 Å
Br ×8 at 0.1601 0.3285 0.3085; neighbours 3 Sm at 3.03–3.08 Å
Br ×8 at 0.6887 0.4682 0.3203; neighbours 4 Sm at 3.09–3.17 Å
Br ×8 at 0.1251 0.6333 0.3474; neighbours 3 Sm at 2.98–3.23 Å
Br ×8 at 0.6887 0.4689 0.3640; neighbours 4 Sm at 3.06–3.12 Å
Br ×8 at 0.1951 0.5845 0.2678; neighbours 3 Sm at 2.97–3.05 Å
Volume 1080.6 Å³ per formula unit, formation energy -2.297 eV/atom


Crystal structure (±0.05 eV/atom)

Rb15Hg16
Space group I4_1/a (No. 88), 124 atoms in the conventional cell, origin choice 2
Cell: a = 16.446 Å, c = 17.862 Å
Rb ×16 at 0.7763 0.5182 0.0878; neighbours 7 Hg at 3.71–4.18 Å, 9 Rb at 4.09–5.35 Å
Rb ×16 at 0.2542 0.2314 0.9199; neighbours 8 Hg at 3.66–4.15 Å, 8 Rb at 3.91–5.40 Å
Rb ×16 at 0.7264 0.2734 0.1380; neighbours 8 Hg at 3.56–4.38 Å, 7 Rb at 3.76–5.14 Å
Rb ×8 at 0.5000 0.2500 0.6306; neighbours 8 Hg at 3.58–3.80 Å, 9 Rb at 3.76–5.40 Å
Rb ×4 at 0.0000 0.7500 0.3750; neighbours 8 Hg at 3.79 Å, 6 Rb at 4.13–4.36 Å
Hg ×16 at 0.5904 0.5940 0.9931; neighbours 2 Hg at 2.97–3.06 Å, 8 Rb at 3.58–4.38 Å
Hg ×16 at 0.9092 0.1683 0.2041; neighbours 3 Hg at 2.96–3.00 Å, 6 Rb at 3.66–3.81 Å
Hg ×16 at 0.1635 0.6550 0.2532; neighbours 2 Hg at 2.97–3.06 Å, 8 Rb at 3.66–4.07 Å
Hg ×16 at 0.0880 0.1494 0.2118; neighbours 3 Hg at 2.96–3.00 Å, 7 Rb at 3.56–4.18 Å
Volume 1207.7 Å³ per formula unit, formation energy -0.200 eV/atom